# Crystal structures (calculated, ±0.03 eV per atom)

Ba5Co5ClO13
Space group P6_3/mmc (No. 194), 48 atoms in the conventional cell
Cell: a = 5.641 Å, c = 24.270 Å
Ba ×4 at 0.6667 0.3333 0.0394
Ba ×4 at 0.6667 0.3333 0.6279
Ba ×2 at 0.0000 0.0000 0.2500
Co ×4 at 0.3333 0.6667 0.6756
Co ×2 at 0.0000 0.0000 0.5000
Co ×4 at 0.0000 0.0000 0.3978
Cl ×2 at 0.3333 0.6667 0.2500
O ×2 at 0.3333 0.6667 0.7500
O ×12 at 0.2935 0.1467 0.5501
O ×12 at 0.6793 0.8396 0.6490
Volume 334.4 Å³ per formula unit, formation energy -50.27 eV per formula unit

---

CaHf8N8O4
Space group P1 (No. 1), 21 atoms in the conventional cell
Cell: a = 5.424 Å, b = 5.562 Å, c = 10.242 Å, α = 86.96 °, β = 89.17 °, γ = 61.22 °
Ca ×1 at 0.8642 0.2601 0.1132
Hf ×1 at 0.5378 0.8774 0.6873
Hf ×1 at 0.1715 0.5878 0.2472
Hf ×1 at 0.5269 0.9489 0.9813
Hf ×1 at 0.8673 0.2169 0.4775
Hf ×1 at 0.1919 0.5733 0.5396
Hf ×1 at 0.7885 0.2556 0.7901
Hf ×1 at 0.1975 0.5728 0.9525
Hf ×1 at 0.5097 0.9450 0.2818
N ×1 at 0.5384 0.2549 0.6276
N ×1 at 0.8437 0.8686 0.8448
N ×1 at 0.8697 0.9016 0.3781
N ×1 at 0.1587 0.9298 0.6122
N ×1 at 0.4179 0.2650 0.1313
N ×1 at 0.4784 0.6684 0.8557
N ×1 at 0.1797 0.2821 0.3828
N ×1 at 0.8380 0.7015 0.1221
O ×1 at 0.0981 0.2560 0.9116
O ×1 at 0.8593 0.5292 0.6201
O ×1 at 0.2783 0.8444 0.1295
O ×1 at 0.4914 0.5901 0.3823
Volume 270.4 Å³ per formula unit, formation energy -45.56 eV per formula unit

---

Mn4O7F
Space group P1 (No. 1), 12 atoms in the conventional cell
Cell: a = 4.358 Å, b = 4.830 Å, c = 5.376 Å, α = 89.29 °, β = 88.58 °, γ = 89.29 °
Mn ×1 at 0.9887 0.2654 0.1407
Mn ×1 at 0.9929 0.7492 0.8400
Mn ×1 at 0.4965 0.2443 0.6400
Mn ×1 at 0.5087 0.7412 0.3679
O ×1 at 0.7676 0.0870 0.8892
O ×1 at 0.7671 0.5823 0.1149
O ×1 at 0.7226 0.5643 0.6030
O ×1 at 0.7380 0.0735 0.3876
O ×1 at 0.2740 0.9191 0.6145
O ×1 at 0.2642 0.4222 0.3863
O ×1 at 0.2341 0.4205 0.8870
F ×1 at 0.2456 0.9310 0.1289
Volume 113.1 Å³ per formula unit, formation energy -23.05 eV per formula unit

---

Ag2Al2Bi2S3Cl8
Space group P-62c (No. 190), 34 atoms in the conventional cell
Cell: a = 6.885 Å, c = 21.934 Å
Al ×4 at 0.6667 0.3333 0.9196
Ag ×2 at 0.6667 0.3333 0.7500
Ag ×2 at 0.0000 0.0000 0.7500
Bi ×4 at 0.3333 0.6667 0.8290
S ×6 at 0.6178 0.6679 0.7500
Cl ×4 at 0.6667 0.3333 0.0155
Cl ×12 at 0.7632 0.1039 0.8828
Volume 450.3 Å³ per formula unit, formation energy -19.37 eV per formula unit

---

Fe4OF7
Space group Pc (No. 7), 24 atoms in the conventional cell
Cell: a = 5.679 Å, b = 4.666 Å, c = 10.690 Å, β = 98.62 °
Fe ×2 at 0.0135 0.7600 0.5032
Fe ×2 at 0.4869 0.7568 0.0016
Fe ×2 at 0.2427 0.7718 0.2345
Fe ×2 at 0.7500 0.7487 0.7538
O ×2 at 0.2236 0.0543 0.5821
F ×2 at 0.4796 0.0355 0.3276
F ×2 at 0.7224 0.0541 0.0779
F ×2 at 0.9871 0.0529 0.8184
F ×2 at 0.7802 0.5506 0.9297
F ×2 at 0.2806 0.5560 0.4094
F ×2 at 0.5124 0.5438 0.1830
F ×2 at 0.0208 0.5421 0.6789
Volume 140.0 Å³ per formula unit, formation energy -28.08 eV per formula unit

---

Na5Y2Ga2P5SO24
Space group P1 (No. 1), 117 atoms in the conventional cell
Cell: a = 8.672 Å, b = 8.697 Å, c = 22.153 Å, α = 89.45 °, β = 89.31 °, γ = 61.35 °
Na: neighbours 5 to 9 O at 2.19–3.03 Å
Y: neighbours 6 to 7 O at 2.13–2.79 Å
Ga: neighbours 5 to 6 O at 1.86–2.29 Å
P: neighbours 4 O at 1.51–1.56 Å
S: neighbours 4 O at 1.44–1.53 Å
O: neighbours 0 to 1 S at 1.44–1.53 Å, 0 to 1 Ga at 1.86–2.29 Å, 0 to 1 P at 1.51–1.56 Å, 0 to 3 Na at 2.19–3.03 Å, 0 to 2 Y at 2.13–2.79 Å
Volume 488.7 Å³ per formula unit, formation energy -103.45 eV per formula unit